# Relaxed crystal structures (calculated, ±5 kJ/mol per atom)

### HgC4F6
Space group P-1 (No. 2), 11 atoms in the conventional cell
Cell: a = 4.910 Å, b = 5.746 Å, c = 6.533 Å, α = 113.35 °, β = 98.64 °, γ = 106.91 °
Hg ×1 at 0.0000 0.0000 0.0000
C ×2 at 0.4033 0.3218 0.1924
C ×2 at 0.4568 0.5858 0.2620
F ×2 at 0.2486 0.6749 0.2147
F ×2 at 0.6445 0.2669 0.2590
F ×2 at 0.7168 0.7909 0.3834
Volume 154.3 Å³ per formula unit, formation energy −898 kJ/mol

---

### NaMnGe2O6
Space group C2/c (No. 15), 40 atoms in the conventional cell
Cell: a = 9.807 Å, b = 8.699 Å, c = 5.574 Å, β = 105.37 °
Na ×4 at 0.0000 0.8006 0.7500
Mn ×4 at 0.0000 0.4120 0.7500
Ge ×8 at 0.2919 0.5929 0.7430
O ×8 at 0.1086 0.5803 0.6532
O ×8 at 0.3652 0.5093 0.5203
O ×8 at 0.1397 0.2753 0.6928
Volume 114.6 Å³ per formula unit, formation energy −1987 kJ/mol

---

### TiIr3
Space group Pm-3m (No. 221), 4 atoms in the conventional cell
Cell: a = 3.837 Å
Ti ×1 at 0.0000 0.0000 0.0000
Ir ×3 at 0.5000 0.5000 0.0000
Volume 56.5 Å³ per formula unit, formation energy −269 kJ/mol
Same arrangement of atoms: Yb3Pa, NbRh3, NdDy3, VIr3

---

### GdC2
Space group I4/mmm (No. 139), 6 atoms in the conventional cell
Cell: a = 3.695 Å, c = 6.252 Å
Gd ×2 at 0.5000 0.5000 0.5000
C ×4 at 0.5000 0.5000 0.1035
Volume 42.7 Å³ per formula unit, formation energy −91 kJ/mol
Same arrangement of atoms: SmC2, UC2, NdC2, PaC2